Crystal structures (calculated, ±5 kJ/mol per atom)

Na5C3N6
Space group Im-3m (No. 229), 28 atoms in the conventional cell
Cell: a = 7.151 Å
Na ×2 at 0.0000 0.0000 0.0000; neighbours 6 N at 2.35 Å
Na ×8 at 0.7500 0.7500 0.2500; neighbours 6 N at 2.59 Å
C ×6 at 0.5000 0.5000 0.0000; neighbours 2 N at 1.23 Å
N ×12 at 0.0000 0.0000 0.6719; neighbours 1 C at 1.23 Å, 5 Na at 2.35–2.59 Å
Volume 182.9 Å³ per formula unit, formation energy -459 kJ/mol
Same arrangement of atoms: K5C3N6, Ca5B3N6

NaCN
Space group Pmmn (No. 59), 6 atoms in the conventional cell, origin choice 2
Cell: a = 3.587 Å, b = 5.408 Å, c = 4.840 Å
Na ×2 at 0.7500 0.7500 0.2832; neighbours 4 N at 2.47–2.73 Å
C ×2 at 0.7500 0.2500 0.1242; neighbours 1 N at 1.17 Å
N ×2 at 0.2500 0.7500 0.6335; neighbours 1 C at 1.17 Å, 4 Na at 2.47–2.73 Å
Volume 46.9 Å³ per formula unit, formation energy -94 kJ/mol

NaCNO
Space group R3m (No. 160), 12 atoms in the conventional cell
Cell: a = 3.557 Å, c = 15.050 Å
Na ×3 at 0.3333 0.6667 0.1633; neighbours 3 N at 2.43 Å, 3 O at 2.44 Å
C ×3 at 0.6667 0.3333 0.3320; neighbours 1 N at 1.18 Å, 1 O at 1.22 Å
N ×3 at 0.0000 0.0000 0.0772; neighbours 1 C at 1.18 Å, 3 Na at 2.43 Å
O ×3 at 0.6667 0.3333 0.2508; neighbours 1 C at 1.22 Å, 3 Na at 2.44 Å
Volume 55.0 Å³ per formula unit, formation energy -408 kJ/mol
Same arrangement of atoms: LiCNO

NaC2NO3
Space group P2_1/c (No. 14), 28 atoms in the conventional cell
Cell: a = 3.566 Å, b = 5.313 Å, c = 18.050 Å, β = 90.91 °
Na ×4 at 0.7914 0.6229 0.3152; neighbours 7 O at 2.29–3.03 Å
C ×4 at 0.4256 0.6937 0.0793; neighbours 1 O at 1.20 Å, 1 N at 1.44 Å, 1 C at 1.54 Å
C ×4 at 0.6421 0.6326 0.1518; neighbours 2 O at 1.24 Å, 1 C at 1.54 Å
N ×4 at 0.4015 0.4886 0.0276; neighbours 1 N at 1.24 Å, 1 C at 1.44 Å
O ×4 at 0.2487 0.8835 0.0694; neighbours 1 C at 1.20 Å, 1 Na at 2.45 Å
O ×4 at 0.7460 0.4104 0.1593; neighbours 1 C at 1.24 Å, 3 Na at 2.29–3.03 Å
O ×4 at 0.6879 0.8128 0.1955; neighbours 1 C at 1.25 Å, 3 Na at 2.38–2.49 Å
Volume 85.5 Å³ per formula unit, formation energy -673 kJ/mol

NaCNS
Space group Pnma (No. 62), 16 atoms in the conventional cell
Cell: a = 13.233 Å, b = 4.002 Å, c = 5.571 Å
Na ×4 at 0.8932 0.7500 0.5574; neighbours 3 N at 2.41–2.55 Å, 3 S at 2.88–2.91 Å
C ×4 at 0.1144 0.7500 0.8825; neighbours 1 N at 1.18 Å, 1 S at 1.64 Å
S ×4 at 0.1865 0.7500 0.1223; neighbours 1 C at 1.64 Å, 3 Na at 2.88–2.91 Å
N ×4 at 0.9361 0.2500 0.2914; neighbours 1 C at 1.18 Å, 3 Na at 2.41–2.55 Å
Volume 73.8 Å³ per formula unit, formation energy -169 kJ/mol

Nb2CN
Space group R-3m (No. 166), 12 atoms in the conventional cell
Cell: a = 3.133 Å, c = 15.398 Å
Nb ×6 at 0.3333 0.6667 0.9223; neighbours 3 C at 2.17 Å, 3 N at 2.27 Å
C ×3 at 0.3333 0.6667 0.6667; neighbours 6 Nb at 2.17 Å
N ×3 at 0.6667 0.3333 0.8333; neighbours 6 Nb at 2.27 Å
Volume 43.6 Å³ per formula unit, formation energy -352 kJ/mol
Same arrangement of atoms: LiGdSe2, NaErO2, NaTbSe2, NaInS2

Crystal structures (±0.05 eV/atom)

NbC6N9
Space group Cmcm (No. 63), 64 atoms in the conventional cell
Cell: a = 7.141 Å, b = 10.732 Å, c = 11.598 Å
Nb ×4 at 0.0000 0.3166 0.7500
C ×8 at 0.8421 0.6010 0.7500
C ×16 at 0.3467 0.6382 0.4335
N ×4 at 0.0000 0.5368 0.7500
N ×8 at 0.6998 0.6538 0.7500
N ×8 at 0.0000 0.1363 0.4931
N ×16 at 0.2048 0.6414 0.3838
Volume 222.2 Å³ per formula unit, formation energy 0.375 eV/atom

TaNbCN
Space group R3m (No. 160), 12 atoms in the conventional cell
Cell: a = 3.131 Å, c = 15.402 Å
Ta ×3 at 0.0000 0.0000 0.2554
Nb ×3 at 0.6667 0.3333 0.0769
C ×3 at 0.6667 0.3333 0.3317
N ×3 at 0.3333 0.6667 0.1693
Volume 43.6 Å³ per formula unit, formation energy -0.913 eV/atom
Same arrangement of atoms: SmThCN, ZrUCN, HfNbCN, ZrNbCN

ZrNb4CN4
Space group R3m (No. 160), 30 atoms in the conventional cell
Cell: a = 3.145 Å, c = 38.378 Å
Zr ×3 at 0.3333 0.6667 0.9669
Nb ×3 at 0.0000 0.0000 0.7008
Nb ×3 at 0.3333 0.6667 0.7683
Nb ×3 at 0.6667 0.3333 0.8327
Nb ×3 at 0.0000 0.0000 0.8974
C ×3 at 0.3333 0.6667 0.6686
N ×3 at 0.6667 0.3333 0.7358
N ×3 at 0.0000 0.0000 0.8007
N ×3 at 0.3333 0.6667 0.8647
N ×3 at 0.6667 0.3333 0.9306
Volume 109.6 Å³ per formula unit, formation energy -1.110 eV/atom
Same arrangement of atoms: Pb4SnTeS4

NdC6N9
Space group Cmcm (No. 63), 64 atoms in the conventional cell
Cell: a = 7.917 Å, b = 11.325 Å, c = 10.039 Å
Nd ×4 at 0.5000 0.7889 0.2500
C ×8 at 0.6404 0.9146 0.7500
C ×16 at 0.6414 0.6444 0.9542
N ×16 at 0.2729 0.1335 0.9037
N ×4 at 0.5000 0.9759 0.7500
N ×8 at 0.7689 0.8646 0.7500
N ×8 at 0.5000 0.3386 0.5196
Volume 225.0 Å³ per formula unit, formation energy 0.047 eV/atom

Nd2CN2O2
Space group P-3m1 (No. 164), 7 atoms in the conventional cell
Cell: a = 3.860 Å, c = 8.263 Å
Nd ×2 at 0.6667 0.3333 0.8188
C ×1 at 0.0000 0.0000 0.5000
N ×2 at 0.0000 0.0000 0.3511
O ×2 at 0.6667 0.3333 0.1036
Volume 106.6 Å³ per formula unit, formation energy -2.272 eV/atom
Same arrangement of atoms: Er2CN2O2, Ho2CN2O2, Dy2CN2O2, Gd2CN2O2

NdSi6C18N3
Space group C2/c (No. 15), 112 atoms in the conventional cell
Cell: a = 11.078 Å, b = 26.074 Å, c = 6.083 Å, β = 101.03 °
Nd ×4 at 0.5000 0.1539 0.2500
Si ×8 at 0.4155 0.0314 0.0609
Si ×8 at 0.4042 0.2778 0.3701
Si ×8 at 0.7101 0.1281 0.6974
C ×8 at 0.3489 0.0699 0.4455
C ×8 at 0.3233 0.2865 0.7517
C ×8 at 0.8402 0.1685 0.6710
C ×8 at 0.4013 0.0255 0.3676
C ×8 at 0.4434 0.2927 0.6804
C ×8 at 0.7878 0.1928 0.4497
C ×8 at 0.3205 0.1102 0.5307
C ×8 at 0.2348 0.2587 0.6026
C ×8 at 0.6856 0.1924 0.5402
N ×8 at 0.3730 0.0909 0.9957
N ×4 at 0.5000 0.2428 0.2500
Volume 431.2 Å³ per formula unit, formation energy 0.408 eV/atom